Lowest-energy products of mixtures of solids, 0 K (computed)

CdO + Cs2O: no products of lower energy found

SiS2 + Bi2S3: no products of lower energy found

Er2Se3 + Pb: no products of lower energy found
Ag2O + As2O5 = 2 AgAsO3   -28 ± 4 kcal/mol
2 IrI3 + 3 Sr = 2 Ir + 3 SrI2   -374 ± 5 kcal/mol
TcI4 + ErI3: no products of lower energy found
BiCl3 + YCl3: no products of lower energy found
2 TlCl3 + 3 Sr = 2 Tl + 3 SrCl2   -451 ± 5 kcal/mol
NbCl5 + MoCl4: no products of lower energy found
3 CuO + 2 Pm = 3 Cu + Pm2O3   -327 ± 4 kcal/mol
BaSe + Sc: no products of lower energy found
MoS2 + 4 Cs = Mo + 2 Cs2S   -106 ± 6 kcal/mol